# Crystal structures (computed, machine-learned potential, ±3 kJ/mol per atom)

### BaCaV4O8
Space group P-31m (No. 162), 14 atoms in the conventional cell
Cell: a = 5.470 Å, c = 7.677 Å
Ba ×1; neighbours 12 O at 2.96–3.16 Å
Ca ×1; neighbours 6 O at 2.35 Å
V ×4; neighbours 4 O at 1.85–1.90 Å
O ×6; neighbours 2 V at 1.90 Å, 1 Ca at 2.35 Å, 1 Ba at 2.96 Å
O ×2; neighbours 2 V at 1.85 Å, 3 Ba at 3.16 Å
Volume 199.0 Å³ per formula unit, formation energy -3508 kJ/mol

---

### BaCaV2O7
Space group Pnma (No. 62), 44 atoms in the conventional cell
Cell: a = 15.413 Å, b = 5.767 Å, c = 7.348 Å
Ba ×4; neighbours 10 O at 2.65–3.18 Å
Ca ×4; neighbours 6 O at 2.29–2.44 Å
V ×4; neighbours 4 O at 1.66–1.83 Å
V ×4; neighbours 4 O at 1.64–1.80 Å
O ×4; neighbours 1 V at 1.64 Å, 1 Ba at 2.65 Å
O ×8; neighbours 1 V at 1.72 Å, 2 Ca at 2.35–2.44 Å, 1 Ba at 2.82 Å
O ×4; neighbours 2 V at 1.80–1.83 Å
O ×8; neighbours 1 V at 1.69 Å, 1 Ca at 2.29 Å, 2 Ba at 2.82–2.96 Å
O ×4; neighbours 1 V at 1.66 Å, 3 Ba at 2.76–3.18 Å
Volume 163.3 Å³ per formula unit, formation energy -3132 kJ/mol

---

### BaCaYVO6
Space group F-43m (No. 216), 40 atoms in the conventional cell
Cell: a = 8.116 Å
Ba ×4; neighbours 12 O at 2.87 Å
Ca ×4; neighbours 12 O at 2.87 Å
Y ×4; neighbours 6 O at 2.19 Å
V ×4; neighbours 6 O at 1.87 Å
O ×24; neighbours 1 V at 1.87 Å, 1 Y at 2.19 Å, 2 Ca at 2.87 Å, 2 Ba at 2.87 Å
Volume 133.7 Å³ per formula unit, formation energy -2995 kJ/mol